## Relaxed crystal structure (computed, from a machine-learned potential, ±0.03 eV per atom)

### Li3NiCPO7
Space group P2_1 (No. 4), 26 atoms in the conventional cell
Cell: a = 5.012 Å, b = 6.328 Å, c = 8.105 Å, β = 92.19 °
Li ×2 at 0.4756 0.4906 0.9969; neighbours 5 O at 1.96–2.14 Å
Li ×2 at 0.0800 0.7699 0.1715; neighbours 5 O at 1.95–2.37 Å
Li ×2 at 0.0623 0.5965 0.5167; neighbours 4 O at 1.94–2.31 Å
Ni ×2 at 0.4416 0.2543 0.2694; neighbours 6 O at 1.97–2.33 Å
P ×2 at 0.5386 0.7550 0.3354; neighbours 4 O at 1.53–1.55 Å
C ×2 at 0.9772 0.2602 0.1417; neighbours 3 O at 1.28 Å
O ×2 at 0.1600 0.2690 0.0341; neighbours 1 C at 1.29 Å, 2 Li at 2.02–2.14 Å, 1 Ni at 2.33 Å
O ×2 at 0.7320 0.2465 0.0920; neighbours 1 C at 1.28 Å, 3 Li at 2.04–2.37 Å, 1 Ni at 2.09 Å
O ×2 at 0.4147 0.9414 0.2349; neighbours 1 P at 1.55 Å, 2 Li at 2.00–2.05 Å, 1 Ni at 2.00 Å
O ×2 at 0.4458 0.5645 0.2298; neighbours 1 P at 1.54 Å, 2 Li at 1.96–2.28 Å, 1 Ni at 1.99 Å
O ×2 at 0.0428 0.2632 0.2952; neighbours 1 C at 1.28 Å, 1 Li at 1.94 Å, 1 Ni at 2.02 Å
O ×2 at 0.8417 0.7770 0.3559; neighbours 1 P at 1.53 Å, 3 Li at 1.95–2.31 Å
O ×2 at 0.4074 0.7374 0.5024; neighbours 1 P at 1.53 Å, 1 Li at 1.95 Å, 1 Ni at 1.97 Å
Volume 128.5 Å³ per formula unit, formation energy -28.40 eV per formula unit

## Relaxed crystal structures (±0.05 eV/atom)

### K2CuCeBr6
Space group Fm-3m (No. 225), 40 atoms in the conventional cell
Cell: a = 10.979 Å
K ×8 at 0.2500 0.7500 0.7500; neighbours 12 Br at 3.88 Å
Ce ×4 at 0.0000 0.0000 0.0000; neighbours 6 Br at 2.85 Å
Cu ×4 at 0.5000 0.5000 0.5000; neighbours 6 Br at 2.64 Å
Br ×24 at 0.2400 0.0000 0.5000; neighbours 1 Cu at 2.64 Å, 1 Ce at 2.85 Å, 4 K at 3.88 Å
Volume 330.9 Å³ per formula unit, formation energy -1.702 eV/atom
Same arrangement of atoms: MgY2GeO6, Sr2CrNbO6, Sr2CoPrO6, Rb2LiBiCl6

### MnSeO5
Space group Cc (No. 9), 28 atoms in the conventional cell
Cell: a = 5.568 Å, b = 9.335 Å, c = 7.068 Å, β = 113.10 °
Mn ×4 at 0.7376 0.7448 0.4881; neighbours 6 O at 1.75–2.06 Å
Se ×4 at 0.0035 0.7863 0.2516; neighbours 4 O at 1.66–1.69 Å
O ×4 at 0.6869 0.3961 0.1792; neighbours 1 Se at 1.66 Å, 1 Mn at 1.98 Å
O ×4 at 0.8123 0.8930 0.3217; neighbours 1 Se at 1.67 Å, 1 Mn at 1.96 Å
O ×4 at 0.0388 0.6672 0.4390; neighbours 1 Se at 1.68 Å, 1 Mn at 1.98 Å
O ×4 at 0.9647 0.6686 0.0609; neighbours 1 Se at 1.69 Å, 1 Mn at 1.96 Å
O ×4 at 0.5063 0.6750 0.2595; neighbours 2 Mn at 1.75–2.06 Å
Volume 84.5 Å³ per formula unit, formation energy -0.809 eV/atom

### LiAg3
Space group Pm-3m (No. 221), 4 atoms in the conventional cell
Cell: a = 4.012 Å
Li ×1 at 0.5000 0.5000 0.5000; neighbours 12 Ag at 2.84 Å
Ag ×3 at 0.5000 0.0000 0.0000; neighbours 4 Li at 2.84 Å, 8 Ag at 2.84 Å
Volume 64.6 Å³ per formula unit, formation energy -0.091 eV/atom
Same arrangement of atoms: CuAu3, K3Th, Ag3Ge, CrPt3

### RbSO4
Space group P2_1/c (No. 14), 24 atoms in the conventional cell
Cell: a = 7.707 Å, b = 7.524 Å, c = 7.649 Å, β = 119.16 °
Rb ×4 at 0.7651 0.3876 0.5144; neighbours 12 O at 2.86–3.52 Å
S ×4 at 0.7676 0.8917 0.5165; neighbours 4 O at 1.44–1.51 Å
O ×4 at 0.6565 0.9815 0.3171; neighbours 1 S at 1.50 Å, 3 Rb at 2.99–3.33 Å
O ×4 at 0.5924 0.7758 0.4777; neighbours 1 S at 1.51 Å, 3 Rb at 3.04–3.52 Å
O ×4 at 0.8199 0.0132 0.6802; neighbours 1 S at 1.44 Å, 3 Rb at 2.88–3.05 Å
O ×4 at 0.9329 0.7871 0.5366; neighbours 1 S at 1.44 Å, 3 Rb at 2.86–3.24 Å
Volume 96.8 Å³ per formula unit, formation energy -1.558 eV/atom

### Mg3CO4
Space group R3m (No. 160), 24 atoms in the conventional cell
Cell: a = 5.930 Å, c = 7.025 Å
Mg ×9 at 0.1646 0.3292 0.3165; neighbours 6 O at 2.07–2.19 Å
C ×3 at 0.3333 0.6667 0.6291; neighbours 3 O at 1.47 Å
O ×9 at 0.4611 0.9222 0.5341; neighbours 1 C at 1.47 Å, 4 Mg at 2.10–2.19 Å
O ×3 at 0.3333 0.6667 0.1525; neighbours 6 Mg at 2.07 Å
Volume 71.3 Å³ per formula unit, formation energy -2.188 eV/atom
Same arrangement of atoms: Mg3BO4, Mg3SiO4, Rb3NaH4

### AgCe5Se8
Space group I-4 (No. 82), 28 atoms in the conventional cell
Cell: a = 8.836 Å, c = 8.972 Å
Ce ×8 at 0.2514 0.1288 0.1316; neighbours 8 Se at 2.96–3.25 Å
Ce ×2 at 0.0000 0.5000 0.2500; neighbours 8 Se at 2.96–3.15 Å
Ag ×2 at 0.0000 0.0000 0.5000; neighbours 8 Se at 2.92–3.30 Å
Se ×8 at 0.1808 0.4298 0.9552; neighbours 1 Ag at 2.92 Å, 5 Ce at 2.96–3.25 Å
Se ×8 at 0.1799 0.0777 0.8132; neighbours 5 Ce at 2.96–3.17 Å, 1 Ag at 3.30 Å
Volume 350.2 Å³ per formula unit, formation energy -2.026 eV/atom
Same arrangement of atoms: AgGd5Se8, TlLa5S8, AgPr5Se8, AgNd5S8